# Relaxed crystal structures (calculated, ±0.7 kcal/mol per atom)

ErNbO2
Space group I-4m2 (No. 119), 32 atoms in the conventional cell
Cell: a = 6.059 Å, c = 11.601 Å
Er ×8 at 0.0000 0.2589 0.1197; neighbours 6 O at 2.24–2.50 Å
Nb ×8 at 0.5000 0.7314 0.0960; neighbours 4 O at 2.18–2.20 Å, 1 Nb at 2.80 Å
O ×8 at 0.7209 0.5000 0.1863; neighbours 2 Nb at 2.20 Å, 3 Er at 2.26–2.36 Å
O ×8 at 0.5000 0.2398 0.4045; neighbours 2 Nb at 2.18 Å, 3 Er at 2.24–2.50 Å
Volume 53.2 Å³ per formula unit, formation energy -229 kcal/mol

Li3AgF4
Space group P1 (No. 1), 64 atoms in the conventional cell
Cell: a = 8.795 Å, b = 8.813 Å, c = 10.779 Å, α = 100.16 °, β = 100.04 °, γ = 105.46 °
Li: neighbours 4 F at 1.75–2.01 Å
Ag: neighbours 2 to 4 F at 2.18–2.64 Å
F: neighbours 2 to 4 Li at 1.75–2.01 Å, 0 to 2 Ag at 2.18–2.64 Å
Volume 96.3 Å³ per formula unit, formation energy -476 kcal/mol

Li3V2O4F2
Space group P-1 (No. 2), 22 atoms in the conventional cell
Cell: a = 4.927 Å, b = 5.986 Å, c = 7.627 Å, α = 77.93 °, β = 77.13 °, γ = 89.74 °
Li ×2 at 0.0541 0.8270 0.6227; neighbours 3 F at 1.82–1.92 Å, 1 O at 2.10 Å
Li ×2 at 0.4828 0.9098 0.3542; neighbours 3 F at 1.84–1.95 Å, 3 O at 2.03–2.44 Å
Li ×2 at 0.6039 0.5866 0.6107; neighbours 3 F at 1.81–1.90 Å, 1 O at 2.03 Å
V ×1 at 0.0000 0.0000 0.0000; neighbours 6 O at 1.96–2.04 Å, 2 V at 2.84 Å
V ×1 at 0.0000 0.5000 0.0000; neighbours 6 O at 1.96–2.06 Å, 2 V at 2.85 Å
V ×2 at 0.4911 0.7497 0.0008; neighbours 6 O at 1.87–2.01 Å, 2 V at 2.84 Å
O ×2 at 0.2909 0.9631 0.1406; neighbours 3 V at 1.96–2.00 Å, 1 Li at 2.03 Å
O ×2 at 0.2329 0.7914 0.8524; neighbours 3 V at 1.87–2.06 Å, 2 Li at 2.10–2.35 Å
O ×2 at 0.7714 0.7158 0.1328; neighbours 3 V at 1.87–2.00 Å, 1 Li at 2.44 Å
O ×2 at 0.7129 0.5379 0.8566; neighbours 3 V at 1.96–2.01 Å, 1 Li at 2.03 Å
F ×2 at 0.7481 0.8915 0.5121; neighbours 5 Li at 1.89–1.95 Å
F ×2 at 0.2960 0.6482 0.5027; neighbours 4 Li at 1.81–1.88 Å
Volume 107.1 Å³ per formula unit, formation energy -688 kcal/mol

Mg17Si20O60
Space group C2/m (No. 12), 194 atoms in the conventional cell
Cell: a = 5.239 Å, b = 45.565 Å, c = 9.567 Å, β = 101.01 °
Mg ×4 at 0.0000 0.2362 0.0000; neighbours 6 O at 1.95–2.13 Å
Mg ×4 at 0.5000 0.1972 0.0000; neighbours 6 O at 2.05–2.24 Å
Mg ×4 at 0.0000 0.1580 0.0000; neighbours 6 O at 1.96–2.14 Å
Mg ×4 at 0.5000 0.1272 0.0000; neighbours 6 O at 1.98–2.11 Å
Mg ×4 at 0.0000 0.0934 0.0000; neighbours 6 O at 2.02–2.35 Å
Mg ×4 at 0.0000 0.0396 0.5000; neighbours 6 O at 1.97–2.12 Å
Mg ×4 at 0.5000 0.0712 0.5000; neighbours 6 O at 1.98–2.10 Å
Mg ×2 at 0.5000 0.0000 0.5000; neighbours 6 O at 2.09–2.25 Å
Mg ×4 at 0.0000 0.1046 0.5000; neighbours 6 O at 2.01–2.39 Å
Si ×8 at 0.2350 0.2328 0.7102; neighbours 4 O at 1.62 Å
Si ×8 at 0.2493 0.1653 0.7142; neighbours 4 O at 1.61–1.63 Å
Si ×8 at 0.7401 0.1304 0.7047; neighbours 4 O at 1.59–1.66 Å
Si ×8 at 0.7503 0.0335 0.7835; neighbours 4 O at 1.61–1.63 Å
Si ×8 at 0.2591 0.0681 0.7947; neighbours 4 O at 1.59–1.66 Å
O ×8 at 0.8869 0.1972 0.9318; neighbours 3 Mg at 1.95–2.24 Å
O ×8 at 0.4624 0.2506 0.6534; neighbours 2 Si at 1.62 Å
O ×8 at 0.3057 0.2326 0.8829; neighbours 1 Si at 1.62 Å, 3 Mg at 1.97–2.13 Å
O ×8 at 0.2192 0.1989 0.6582; neighbours 2 Si at 1.62 Å
O ×8 at 0.3098 0.1630 0.8852; neighbours 1 Si at 1.61 Å, 3 Mg at 2.05–2.14 Å
O ×8 at 0.4841 0.1504 0.6529; neighbours 2 Si at 1.61 Å
O ×8 at 0.9894 0.1462 0.6506; neighbours 2 Si at 1.63–1.66 Å, 1 Mg at 2.39 Å
O ×8 at 0.7934 0.1274 0.8773; neighbours 1 Si at 1.63 Å, 3 Mg at 2.00–2.11 Å
O ×8 at 0.7246 0.1005 0.6183; neighbours 1 Si at 1.59 Å, 2 Mg at 1.98–2.01 Å
O ×4 at 0.1120 0.0000 0.5684; neighbours 1 O at 1.58 Å, 3 Mg at 1.97–2.25 Å
O ×8 at 0.6908 0.0354 0.6126; neighbours 1 Si at 1.61 Å, 3 Mg at 2.09–2.12 Å
O ×8 at 0.2060 0.0707 0.6223; neighbours 1 Si at 1.62 Å, 3 Mg at 2.02–2.11 Å
O ×8 at 0.2775 0.0979 0.8818; neighbours 1 Si at 1.59 Å, 2 Mg at 1.98–2.02 Å
O ×8 at 0.0066 0.0530 0.8491; neighbours 2 Si at 1.63–1.66 Å, 1 Mg at 2.35 Å
O ×8 at 0.5120 0.0475 0.8455; neighbours 2 Si at 1.61 Å
O ×4 at 0.2920 0.5000 0.8369; neighbours 2 Si at 1.61 Å
Volume 1120.9 Å³ per formula unit, formation energy -6867 kcal/mol

XeF6
Space group C2/c (No. 15), 224 atoms in the conventional cell
Cell: a = 22.541 Å, b = 12.791 Å, c = 14.204 Å, β = 126.52 °
Xe ×8 at 0.0443 0.8132 0.4860; neighbours 7 F at 1.83–2.42 Å
Xe ×8 at 0.1813 0.8787 0.2900; neighbours 6 F at 1.85–2.06 Å
Xe ×8 at 0.1276 0.2511 0.4689; neighbours 7 F at 1.84–2.42 Å
Xe ×8 at 0.1162 0.5851 0.2075; neighbours 7 F at 1.83–2.36 Å
F ×8 at 0.1087 0.5558 0.7216; neighbours 1 Xe at 1.83 Å
F ×8 at 0.7841 0.4509 0.6864; neighbours 1 Xe at 1.87 Å
F ×8 at 0.0165 0.9254 0.3833; neighbours 1 Xe at 1.87 Å
F ×8 at 0.7534 0.5803 0.9427; neighbours 1 Xe at 1.85 Å
F ×8 at 0.9339 0.2491 0.8041; neighbours 2 Xe at 2.36–2.42 Å
F ×8 at 0.8897 0.4186 0.6667; neighbours 1 Xe at 1.87 Å
F ×8 at 0.7010 0.8531 0.5233; neighbours 1 Xe at 1.87 Å
F ×8 at 0.8832 0.4675 0.9158; neighbours 1 Xe at 1.88 Å
F ×8 at 0.8908 0.0970 0.8876; neighbours 1 Xe at 2.06 Å
F ×8 at 0.8484 0.2323 0.1331; neighbours 1 Xe at 1.84 Å
F ×8 at 0.7979 0.1492 0.9512; neighbours 1 Xe at 1.88 Å
F ×8 at 0.1330 0.1213 0.0533; neighbours 1 Xe at 1.83 Å
F ×8 at 0.9681 0.7210 0.5199; neighbours 2 Xe at 2.28–2.36 Å
F ×8 at 0.3110 0.5208 0.2274; neighbours 1 Xe at 1.86 Å
F ×8 at 0.2365 0.3716 0.2125; neighbours 1 Xe at 1.88 Å
F ×8 at 0.3937 0.7747 0.3870; neighbours 1 Xe at 1.86 Å
F ×8 at 0.9569 0.0969 0.4118; neighbours 1 Xe at 1.86 Å
F ×8 at 0.0131 0.4332 0.6057; neighbours 1 Xe at 1.88 Å
F ×8 at 0.0622 0.1445 0.3731; neighbours 1 Xe at 1.87 Å
F ×8 at 0.6741 0.7873 0.6693; neighbours 2 Xe at 2.35–2.42 Å
F ×8 at 0.2916 0.2477 0.1202; neighbours 1 Xe at 1.97 Å
F ×8 at 0.1198 0.9268 0.3303; neighbours 1 Xe at 1.89 Å
F ×8 at 0.0662 0.3493 0.3535; neighbours 1 Xe at 1.87 Å
F ×8 at 0.9211 0.7423 0.0870; neighbours 1 Xe at 1.86 Å
Volume 102.8 Å³ per formula unit, formation energy -80 kcal/mol

Li3Co4O8
Space group P-1 (No. 2), 15 atoms in the conventional cell
Cell: a = 5.554 Å, b = 5.591 Å, c = 5.599 Å, α = 117.80 °, β = 91.29 °, γ = 119.00 °
Li ×1 at 0.5000 0.0000 0.0000; neighbours 6 O at 1.95–2.01 Å
Li ×1 at 0.0000 0.0000 0.5000; neighbours 6 O at 1.96–2.10 Å
Li ×1 at 0.0000 0.5000 0.5000; neighbours 6 O at 2.05–2.22 Å
Co ×1 at 0.5000 0.5000 0.0000; neighbours 6 O at 1.86–1.91 Å
Co ×1 at 0.0000 0.0000 0.0000; neighbours 6 O at 1.92–1.94 Å
Co ×1 at 0.0000 0.5000 0.0000; neighbours 6 O at 1.84–1.89 Å
Co ×1 at 0.5000 0.0000 0.5000; neighbours 6 O at 2.00–2.18 Å
O ×2 at 0.2476 0.5091 0.7858; neighbours 2 Co at 1.84–1.86 Å, 3 Li at 2.01–2.10 Å
O ×2 at 0.7802 0.0514 0.7808; neighbours 3 Co at 1.84–2.00 Å, 2 Li at 2.00–2.01 Å
O ×2 at 0.7634 0.5313 0.7849; neighbours 4 Co at 1.89–2.18 Å, 1 Li at 2.09 Å
O ×2 at 0.2637 0.0420 0.7782; neighbours 3 Co at 1.88–2.06 Å, 3 Li at 1.95–2.22 Å
Volume 127.4 Å³ per formula unit, formation energy -512 kcal/mol

Ba2YBr7
Space group P-1 (No. 2), 40 atoms in the conventional cell
Cell: a = 7.190 Å, b = 10.263 Å, c = 18.635 Å, α = 90.06 °, β = 90.98 °, γ = 90.12 °
Ba ×2 at 0.7090 0.6299 0.4188; neighbours 9 Br at 3.21–4.14 Å
Ba ×2 at 0.7765 0.6584 0.6971; neighbours 8 Br at 3.16–3.52 Å
Ba ×2 at 0.2744 0.8417 0.1971; neighbours 8 Br at 3.16–3.53 Å
Ba ×2 at 0.2102 0.8708 0.9188; neighbours 9 Br at 3.20–4.12 Å
Y ×2 at 0.6977 0.0670 0.3565; neighbours 6 Br at 2.70–2.87 Å
Y ×2 at 0.2000 0.4333 0.8567; neighbours 6 Br at 2.70–2.87 Å
Br ×2 at 0.2312 0.0402 0.0633; neighbours 4 Ba at 3.20–4.12 Å
Br ×2 at 0.9362 0.9017 0.4233; neighbours 1 Y at 2.70 Å, 1 Ba at 3.23 Å
Br ×2 at 0.4506 0.8592 0.3553; neighbours 1 Y at 2.77 Å, 2 Ba at 3.19–3.22 Å
Br ×2 at 0.0203 0.9412 0.7507; neighbours 1 Y at 2.87 Å, 3 Ba at 3.24–3.52 Å
Br ×2 at 0.4971 0.8647 0.7717; neighbours 1 Y at 2.84 Å, 3 Ba at 3.25–3.47 Å
Br ×2 at 0.1646 0.6797 0.6208; neighbours 1 Y at 2.81 Å, 2 Ba at 3.16–3.39 Å
Br ×2 at 0.5904 0.8230 0.5648; neighbours 1 Y at 2.80 Å, 2 Ba at 3.26–3.48 Å
Br ×2 at 0.0876 0.6775 0.0645; neighbours 1 Y at 2.80 Å, 2 Ba at 3.26–3.49 Å
Br ×2 at 0.6617 0.8194 0.1204; neighbours 1 Y at 2.81 Å, 2 Ba at 3.16–3.39 Å
Br ×2 at 0.9951 0.6353 0.2717; neighbours 1 Y at 2.84 Å, 3 Ba at 3.25–3.48 Å
Br ×2 at 0.5178 0.5587 0.2502; neighbours 1 Y at 2.87 Å, 3 Ba at 3.23–3.53 Å
Br ×2 at 0.4372 0.5999 0.9239; neighbours 1 Y at 2.70 Å, 1 Ba at 3.23 Å
Br ×2 at 0.9523 0.6402 0.8553; neighbours 1 Y at 2.77 Å, 2 Ba at 3.19–3.22 Å
Br ×2 at 0.7315 0.4600 0.5631; neighbours 4 Ba at 3.21–4.14 Å
Volume 343.7 Å³ per formula unit, formation energy -547 kcal/mol

Pm2O3
Space group P-3m1 (No. 164), 5 atoms in the conventional cell
Cell: a = 3.778 Å, c = 5.899 Å
Pm ×2 at 0.6667 0.3333 0.2542; neighbours 7 O at 2.27–2.62 Å
O ×2 at 0.3333 0.6667 0.1470; neighbours 4 Pm at 2.27–2.37 Å
O ×1 at 0.0000 0.0000 0.5000; neighbours 6 Pm at 2.62 Å
Volume 72.9 Å³ per formula unit, formation energy -438 kcal/mol